# Crystal structure (calculated, ±0.03 eV per atom)

Li2AgF3
Space group P6_3/mcm (No. 193), 12 atoms in the conventional cell
Cell: a = 5.257 Å, c = 5.283 Å
Li ×4 at 0.6667 0.3333 0.5000; neighbours 6 F at 2.05 Å
Ag ×2 at 0.0000 0.0000 0.2500; neighbours 3 F at 2.22 Å, 2 Ag at 2.64 Å
F ×6 at 0.5775 0.5775 0.7500; neighbours 4 Li at 2.05 Å, 1 Ag at 2.22 Å
Volume 63.2 Å³ per formula unit, formation energy -14.33 eV per formula unit